## HfNiGe polymorphs (computed, machine-learned potential, ±1.9 kJ/mol)

a) Pnma, 45.3 Å³ per formula unit, energy above the lowest 0.0 kJ/mol; a = 6.485 Å, b = 3.839 Å, c = 7.282 Å
   Hf (0.519, 0.250, 0.312): 6 Ge at 2.72–3.52 Å, 6 Ni at 2.83–3.07 Å, 6 Hf at 3.36–3.84 Å
   Ni (0.640, 0.250, 0.938): 4 Ge at 2.40–2.48 Å, 2 Ni at 2.80 Å, 6 Hf at 2.83–3.07 Å
   Ge (0.266, 0.250, 0.884): 4 Ni at 2.40–2.48 Å, 6 Hf at 2.72–3.52 Å

b) F-43m, 56.4 Å³ per formula unit, energy above the lowest 269.6 kJ/mol; a = 6.089 Å
   Hf (0.750, 0.750, 0.250): 4 Ni at 2.64 Å, 4 Ge at 2.64 Å, 12 Hf at 4.31 Å
   Ni (0.000, 0.000, 0.000): 4 Hf at 2.64 Å, 6 Ge at 3.04 Å
   Ge (0.000, 0.500, 0.000): 4 Hf at 2.64 Å, 6 Ni at 3.04 Å

## HfNiSi polymorphs (±7 meV/atom)

1) Pnma, 43.4 Å³ per formula unit, energy above the lowest 0 meV/atom
   Hf: 6 Si at 2.69–3.48 Å, 6 Ni at 2.81–3.02 Å, 6 Hf at 3.27–3.77 Å
   Si: 4 Ni at 2.35–2.47 Å, 6 Hf at 2.69–3.48 Å
   Ni: 4 Si at 2.35–2.47 Å, 2 Ni at 2.75 Å, 6 Hf at 2.81–3.02 Å

2) F-43m, 50.2 Å³ per formula unit, energy above the lowest 623 meV/atom
   Hf: 4 Si at 2.54 Å, 6 Ni at 2.93 Å, 12 Hf at 4.14 Å
   Si: 4 Hf at 2.54 Å, 4 Ni at 2.54 Å
   Ni: 4 Si at 2.54 Å, 6 Hf at 2.93 Å

## HfNiSn polymorphs (±1.9 kJ/mol)

A) F-43m, 61.5 Å³ per formula unit, energy above the lowest 240.2 kJ/mol
   Hf: 4 Sn at 2.71 Å, 6 Ni at 3.13 Å
   Ni: 4 Sn at 2.71 Å, 6 Hf at 3.13 Å
   Sn: 4 Hf at 2.71 Å, 4 Ni at 2.71 Å

B) F-43m, 55.4 Å³ per formula unit, energy above the lowest 0.0 kJ/mol
   Hf: 4 Ni at 2.62 Å, 6 Sn at 3.03 Å, 12 Hf at 4.28 Å
   Ni: 4 Sn at 2.62 Å, 4 Hf at 2.62 Å
   Sn: 4 Ni at 2.62 Å, 6 Hf at 3.03 Å

C) F-43m, 64.5 Å³ per formula unit, energy above the lowest 282.4 kJ/mol
   Hf: 4 Sn at 2.76 Å, 4 Ni at 2.76 Å
   Ni: 4 Hf at 2.76 Å, 6 Sn at 3.18 Å
   Sn: 4 Hf at 2.76 Å, 6 Ni at 3.18 Å